## Nb5Ga3 polymorphs (computed, ±1.2 kcal/mol)

A) C2/m, 135.6 Å³ per formula unit, relative energy 13.2 kcal/mol
   Nb: 8 Nb at 2.66–3.49 Å, 6 Ga at 2.70–2.72 Å
   Nb: 8 Nb at 2.66–3.43 Å, 6 Ga at 2.69–2.72 Å
   Nb: 5 Ga at 2.66–2.94 Å, 10 Nb at 2.91–3.51 Å
   Nb: 5 Ga at 2.69–2.95 Å, 10 Nb at 3.09–3.43 Å
   Ga: 9 Nb at 2.68–2.94 Å, 1 Ga at 2.90 Å
   Ga: 9 Nb at 2.66–2.95 Å, 1 Ga at 2.75 Å
B) I4/mcm, 133.6 Å³ per formula unit, relative energy 0.0 kcal/mol
   Nb: 10 Nb at 2.52–3.23 Å, 4 Ga at 2.72 Å
   Nb: 6 Ga at 2.72–2.93 Å, 9 Nb at 2.95–3.40 Å
   Ga: 2 Ga at 2.52 Å, 8 Nb at 2.72 Å
   Ga: 10 Nb at 2.72–2.93 Å

## Nb5Sb4 polymorphs (±7 meV/atom)

1) I4/m, 177.3 Å³ per formula unit, energy above the lowest 249 meV/atom; a = 10.199 Å, c = 3.410 Å
   Nb (0.659, 0.955, 0.000): 5 Sb at 2.83–3.02 Å, 8 Nb at 2.93–3.51 Å
   Nb (0.500, 0.500, 0.500): 8 Sb at 2.86 Å, 6 Nb at 3.41–3.51 Å
   Sb (0.822, 0.137, 0.500): 7 Nb at 2.83–3.02 Å, 4 Sb at 3.22–3.24 Å

2) I4/m, 187.6 Å³ per formula unit, energy above the lowest 0 meV/atom; a = 10.265 Å, c = 3.561 Å
   Nb (0.500, 0.500, 0.500): 10 Nb at 2.94–3.56 Å, 4 Sb at 3.06 Å
   Nb (0.371, 0.689, 0.000): 5 Sb at 2.78–2.83 Å, 8 Nb at 2.94–3.56 Å
   Sb (0.294, 0.948, 0.000): 6 Nb at 2.78–3.06 Å

## Nb5Si3 polymorphs

A) I4/mcm, 126.5 Å³ per formula unit, relative energy 41 meV/atom; a = 10.009 Å, c = 5.052 Å
   Nb (0.924, 0.220, 0.500): 6 Si at 2.65–2.92 Å, 9 Nb at 2.89–3.29 Å
   Nb (0.000, 0.500, 0.250): 10 Nb at 2.53–3.17 Å, 4 Si at 2.65 Å
   Si (0.835, 0.335, 0.000): 10 Nb at 2.65–2.92 Å
   Si (0.500, 0.500, 0.750): 2 Si at 2.53 Å, 8 Nb at 2.65 Å

B) P6_3/mcm, 128.5 Å³ per formula unit, relative energy 99 meV/atom; a = 7.531 Å, c = 5.232 Å
   Nb (0.751, 0.000, 0.750): 5 Si at 2.60–2.83 Å, 10 Nb at 3.16–3.25 Å
   Nb (0.667, 0.333, 0.500): 8 Nb at 2.62–3.16 Å, 6 Si at 2.66 Å
   Si (0.606, 0.000, 0.250): 9 Nb at 2.60–2.83 Å

C) I4/mcm, 127.2 Å³ per formula unit, relative energy 0 meV/atom; a = 6.555 Å, c = 11.840 Å
   Nb (0.834, 0.666, 0.351): 5 Si at 2.59–2.72 Å, 11 Nb at 2.85–3.53 Å
   Nb (0.000, 0.000, 0.500): 6 Si at 2.57–2.96 Å, 8 Nb at 3.02 Å
   Si (0.129, 0.629, 0.500): 1 Si at 2.40 Å, 8 Nb at 2.57–2.63 Å
   Si (0.500, 0.500, 0.250): 10 Nb at 2.72–2.96 Å

## Nb6Co7 polymorphs

a) P1, 184.8 Å³ per formula unit, relative energy 252 meV/atom
   Nb: 7 to 13 Nb at 2.61–3.46 Å, 3 to 7 Co at 2.44–3.28 Å
   Co: 9 to 12 Co at 2.28–3.34 Å, 2 to 4 Nb at 2.44–3.28 Å
b) P-3m1, 203.3 Å³ per formula unit, relative energy 523 meV/atom
   Nb: 7 to 13 Nb at 2.53–3.39 Å, 3 to 6 Co at 2.46–3.65 Å
   Co: 5 to 6 Co at 2.26–2.58 Å, 2 to 4 Nb at 2.46–3.65 Å
c) R-3m, 177.6 Å³ per formula unit, relative energy 0 meV/atom
   Nb: 6 to 12 Co at 2.65–2.95 Å, 4 to 9 Nb at 2.61–3.10 Å
   Co: 5 to 6 Co at 2.41–2.44 Å, 6 to 7 Nb at 2.65–2.95 Å